# MgMP4O12 (C2/c), M = Ti, Fe, Ni and Cu (computed, machine-learned potential, ±0.03 eV per atom)

MgTiP4O12: a 11.747 Å; b 8.293 Å; c 10.208 Å; β 119.0 °; volume per formula unit 217.5 Å³; M–O distance 2.10 Å; formation energy from the elements -47.12 eV per formula unit. MgFeP4O12: a 11.752 Å; b 8.262 Å; c 9.968 Å; β 119.0 °; volume per formula unit 211.6 Å³; M–O distance 2.02 Å; formation energy from the elements -45.45 eV per formula unit. MgNiP4O12: a 11.601 Å; b 8.212 Å; c 9.873 Å; β 118.7 °; volume per formula unit 206.2 Å³; M–O distance 2.00 Å; formation energy from the elements -44.91 eV per formula unit. MgCuP4O12: a 11.515 Å; b 8.308 Å; c 9.877 Å; β 119.0 °; volume per formula unit 206.6 Å³; M–O distance 1.93 Å; formation energy from the elements -43.64 eV per formula unit.


# Solid-state reactions, energies at 0 K

P2O5 + Nb2O5 ⟶ 2 NbPO5   -2.54 ± 0.2 eV
Ga2Se3 + 5 BaSe ⟶ Ba5Ga2Se8   -0.69 ± 0.5 eV
4 LiCl + 3 MnCl2 ⟶ Li4Mn3Cl10   0.00 ± 0.12 eV


P2O5 + 2 ZnO -> Zn2P2O7   -2.88 ± 0.18 eV
Bi2O3 + SeO2 -> Bi2SeO5   -1.03 ± 0.2 eV
2 CsCl + DyCl3 -> Cs2DyCl5   -0.74 ± 0.06 eV
Tl2Te + Tm2Te3 -> 2 TmTlTe2   -0.50 ± 0.2 eV
GaF3 + PbF2 -> PbGaF5   -0.15 ± 0.05 eV
CaO + 3 B2O3 -> CaB6O10   -1.83 ± 0.3 eV


# RP4O12 (Pbcn), R = Ti, V, Mn, Co and Ni (±0.03 eV/atom)

compound,a (Å),b (Å),c (Å),volume per formula unit (Å³),R–O distance (Å),formation energy from the elements (eV/atom)
TiP4O12,12.987,7.825,8.959,227.6,1.85,-2.524
VP4O12,12.737,7.965,8.859,224.7,1.87,-2.351
MnP4O12,12.596,8.031,8.633,218.3,1.84,-2.222
CoP4O12,12.417,8.166,8.369,212.1,1.82,-2.015
NiP4O12,12.353,8.205,8.362,211.9,1.84,-1.980